## Polymorphs of Li2NiP4O12 (computed, ±3 kcal/mol)

A) Pnc2, 201.0 Å³ per formula unit, energy above the lowest 20.1 kcal/mol; a = 4.616 Å, b = 8.554 Å, c = 10.180 Å
   Li: 3 O at 1.83–2.07 Å
   Ni: 6 O at 1.96–2.20 Å
   P: 4 O at 1.46–1.62 Å
   O: 1 to 2 P at 1.46–1.62 Å, 0 to 1 Ni at 1.96–2.20 Å, 0 to 1 Li at 1.83–2.07 Å
B) P1, 226.9 Å³ per formula unit, energy above the lowest 19.4 kcal/mol; a = 9.000 Å, b = 9.166 Å, c = 12.685 Å, α = 111.0 °, β = 110.2 °, γ = 90.1 °
   Li: 4 O at 1.87–2.46 Å
   Ni: 6 O at 1.99–2.23 Å
   P: 4 O at 1.46–1.62 Å
   O: 1 to 2 P at 1.46–1.62 Å, 0 to 2 Li at 1.87–2.46 Å, 0 to 1 Ni at 1.99–2.23 Å
C) Cc, 238.8 Å³ per formula unit, energy above the lowest 3.0 kcal/mol; a = 9.337 Å, b = 13.855 Å, c = 7.766 Å, β = 108.1 °
   Li: 4 to 5 O at 1.91–2.21 Å
   Ni: 6 O at 2.01–2.10 Å
   P: 4 O at 1.47–1.60 Å
   O: 1 to 2 P at 1.47–1.60 Å, 0 to 1 Ni at 2.01–2.10 Å, 0 to 2 Li at 1.91–2.21 Å
D) P2_1/c, 225.5 Å³ per formula unit, energy above the lowest 18.3 kcal/mol; a = 7.286 Å, b = 8.775 Å, c = 8.437 Å, β = 123.3 °
   Li: 4 O at 1.83–2.19 Å
   Ni: 6 O at 2.04–2.11 Å
   P: 4 O at 1.47–1.59 Å
   O: 1 to 2 P at 1.47–1.59 Å, 0 to 1 Li at 1.83–2.19 Å, 0 to 1 Ni at 2.04–2.11 Å
E) Pnma, 209.2 Å³ per formula unit, energy above the lowest 0.0 kcal/mol; a = 9.225 Å, b = 9.118 Å, c = 9.946 Å
   Li: 4 O at 1.96–2.11 Å
   Ni: 6 O at 2.00–2.12 Å
   P: 4 O at 1.47–1.59 Å
   O: 1 to 2 P at 1.47–1.59 Å, 0 to 2 Li at 1.96–2.11 Å, 0 to 1 Ni at 2.00–2.12 Å
F) P-1, 211.0 Å³ per formula unit, energy above the lowest 16.7 kcal/mol; a = 4.733 Å, b = 6.869 Å, c = 7.345 Å, α = 67.5 °, β = 84.3 °, γ = 73.0 °
   Li: 5 O at 1.93–2.12 Å
   Ni: 4 O at 1.96–1.98 Å
   P: 4 O at 1.46–1.63 Å
   O: 1 to 2 P at 1.46–1.63 Å, 0 to 2 Li at 1.93–2.12 Å, 0 to 1 Ni at 1.96–1.98 Å

## Crystal structures (±3 kJ/mol per atom)

NiP2O7
Space group P2_1/c (No. 14), 40 atoms in the conventional cell
Cell: a = 6.675 Å, b = 7.539 Å, c = 9.017 Å, β = 109.24 °
Ni ×4 at 0.7205 0.2242 0.5067; neighbours 6 O at 1.84–1.89 Å
P ×4 at 0.9317 0.0380 0.2966; neighbours 4 O at 1.52–1.60 Å
P ×4 at 0.5313 0.5962 0.7964; neighbours 4 O at 1.53–1.59 Å
O ×4 at 0.1002 0.8986 0.8695; neighbours 1 P at 1.52 Å, 1 Ni at 1.88 Å
O ×4 at 0.0872 0.8090 0.5972; neighbours 1 P at 1.53 Å, 1 Ni at 1.84 Å
O ×4 at 0.5200 0.2504 0.1117; neighbours 1 P at 1.53 Å, 1 Ni at 1.89 Å
O ×4 at 0.8484 0.0444 0.6475; neighbours 1 P at 1.52 Å, 1 Ni at 1.86 Å
O ×4 at 0.7714 0.6168 0.8028; neighbours 2 P at 1.59 Å
O ×4 at 0.5178 0.4148 0.8680; neighbours 1 P at 1.53 Å, 1 Ni at 1.84 Å
O ×4 at 0.6039 0.4139 0.3768; neighbours 1 P at 1.53 Å, 1 Ni at 1.85 Å
Volume 107.1 Å³ per formula unit, formation energy -1738 kJ/mol

---

Ni4P3O12
Space group Cc (No. 9), 76 atoms in the conventional cell
Cell: a = 9.208 Å, b = 9.208 Å, c = 9.979 Å, β = 116.26 °
Ni ×4 at 0.9962 0.8715 0.2514; neighbours 6 O at 1.87–2.07 Å
Ni ×4 at 0.3530 0.8715 0.4526; neighbours 6 O at 2.01–2.12 Å
Ni ×4 at 0.5009 0.1224 0.7486; neighbours 6 O at 2.01–2.07 Å
Ni ×4 at 0.8940 0.8767 0.5469; neighbours 6 O at 2.00–2.18 Å
P ×4 at 0.6985 0.9237 0.7495; neighbours 4 O at 1.54 Å
P ×4 at 0.1220 0.8769 1.0000; neighbours 4 O at 1.52–1.56 Å
P ×4 at 0.3004 0.8227 0.7506; neighbours 4 O at 1.51–1.58 Å
O ×4 at 0.6430 0.5102 0.9131; neighbours 1 P at 1.56 Å, 2 Ni at 1.92–2.10 Å
O ×4 at 0.5379 0.0272 0.1190; neighbours 1 P at 1.54 Å, 2 Ni at 2.01 Å
O ×4 at 0.7925 0.6875 0.5782; neighbours 1 P at 1.53 Å, 2 Ni at 2.01–2.07 Å
O ×4 at 0.9237 0.7793 0.3772; neighbours 1 P at 1.58 Å, 2 Ni at 1.87–2.04 Å
O ×4 at 0.7121 0.9786 0.3802; neighbours 1 P at 1.54 Å, 2 Ni at 2.00–2.03 Å
O ×4 at 0.3537 0.0218 0.2916; neighbours 1 P at 1.51 Å, 2 Ni at 2.07–2.12 Å
O ×4 at 0.8417 0.7396 0.1241; neighbours 1 P at 1.58 Å, 2 Ni at 1.87–2.04 Å
O ×4 at 0.0440 0.9451 0.0956; neighbours 1 P at 1.56 Å, 2 Ni at 1.92–2.06 Å
O ×4 at 0.6252 0.2901 0.7094; neighbours 1 P at 1.51 Å, 2 Ni at 2.06–2.18 Å
O ×4 at 0.6884 0.2357 0.2910; neighbours 1 P at 1.54 Å, 2 Ni at 2.06–2.07 Å
O ×4 at 0.5099 0.2537 0.9125; neighbours 1 P at 1.52 Å, 2 Ni at 2.01–2.02 Å
O ×4 at 0.8379 0.0443 0.2084; neighbours 1 P at 1.54 Å, 2 Ni at 2.03–2.07 Å
Volume 189.7 Å³ per formula unit, formation energy -3592 kJ/mol

---

NiP3O9
Space group P2_12_12_1 (No. 19), 52 atoms in the conventional cell
Cell: a = 8.083 Å, b = 8.163 Å, c = 8.592 Å
Ni ×4 at 0.8610 0.6384 0.8538; neighbours 6 O at 1.85–2.12 Å
P ×4 at 0.6694 0.9937 0.3035; neighbours 4 O at 1.49–1.58 Å
P ×4 at 0.7092 0.3051 0.9467; neighbours 4 O at 1.47–1.60 Å
P ×4 at 0.0313 0.6823 0.1900; neighbours 4 O at 1.47–1.60 Å
O ×4 at 0.6365 0.6801 0.8730; neighbours 1 P at 1.51 Å, 1 Ni at 1.85 Å
O ×4 at 0.9560 0.7347 0.3521; neighbours 2 P at 1.58–1.60 Å
O ×4 at 0.9138 0.8599 0.8721; neighbours 1 P at 1.49 Å, 1 Ni at 1.86 Å
O ×4 at 0.8991 0.6220 0.0873; neighbours 1 P at 1.47 Å, 1 Ni at 2.03 Å
O ×4 at 0.0899 0.5908 0.8314; neighbours 1 P at 1.49 Å, 1 Ni at 1.90 Å
O ×4 at 0.1496 0.5392 0.2500; neighbours 2 P at 1.58–1.60 Å
O ×4 at 0.1643 0.1602 0.8913; neighbours 1 P at 1.47 Å, 1 Ni at 2.12 Å
O ×4 at 0.1821 0.9158 0.6481; neighbours 1 P at 1.50 Å, 1 Ni at 1.85 Å
O ×4 at 0.2021 0.6304 0.5592; neighbours 2 P at 1.58–1.60 Å
Volume 141.7 Å³ per formula unit, formation energy -2625 kJ/mol

---

NiP2O7
Space group P2_1 (No. 4), 20 atoms in the conventional cell
Cell: a = 4.597 Å, b = 7.530 Å, c = 6.698 Å, β = 106.02 °
Ni ×2 at 0.2773 0.5047 0.2720; neighbours 6 O at 1.84–1.87 Å
P ×2 at 0.8894 0.6832 0.5086; neighbours 4 O at 1.50–1.58 Å
P ×2 at 0.2786 0.7727 0.9003; neighbours 4 O at 1.51–1.59 Å
O ×2 at 0.2157 0.3756 0.4901; neighbours 1 P at 1.53 Å, 1 Ni at 1.84 Å
O ×2 at 0.4364 0.3107 0.1666; neighbours 1 P at 1.52 Å, 1 Ni at 1.86 Å
O ×2 at 0.6086 0.1694 0.9001; neighbours 1 P at 1.51 Å, 1 Ni at 1.86 Å
O ×2 at 0.0926 0.9398 0.9112; neighbours 1 P at 1.53 Å, 1 Ni at 1.87 Å
O ×2 at 0.0771 0.6375 0.7388; neighbours 2 P at 1.58 Å
O ×2 at 0.9020 0.1943 0.6339; neighbours 1 P at 1.53 Å, 1 Ni at 1.84 Å
O ×2 at 0.3502 0.0418 0.5362; neighbours 1 P at 1.50 Å, 1 Ni at 1.86 Å
Volume 111.4 Å³ per formula unit, formation energy -1748 kJ/mol

## Polymorphs of Ni3P2O8 (±8 kJ/mol)

A) P2_1/c, 138.5 Å³ per formula unit, relative energy 76.3 kJ/mol; a = 8.446 Å, b = 9.758 Å, c = 20.981 Å, β = 106.0 °
   Ni: 5 to 6 O at 1.90–2.21 Å
   P: 4 O at 1.49–1.56 Å
   O: 1 P at 1.49–1.56 Å, 1 to 2 Ni at 1.90–2.21 Å
B) P2_1/c, 136.3 Å³ per formula unit, relative energy 0.0 kJ/mol; a = 5.797 Å, b = 4.674 Å, c = 10.060 Å, β = 91.2 °
   Ni: 6 O at 1.99–2.17 Å
   P: 4 O at 1.52–1.59 Å
   O: 1 P at 1.52–1.59 Å, 2 to 3 Ni at 1.99–2.17 Å
C) P2_1/c, 139.2 Å³ per formula unit, relative energy 56.0 kJ/mol; a = 8.586 Å, b = 10.868 Å, c = 6.063 Å, β = 100.3 °
   Ni: 5 O at 1.92–2.16 Å
   P: 4 O at 1.51–1.55 Å
   O: 1 P at 1.51–1.55 Å, 1 to 2 Ni at 1.92–2.16 Å

## Polymorphs of Ni3P4O16 (±7 meV/atom)

A) P1, 260.0 Å³ per formula unit, relative energy 38 meV/atom; a = 7.522 Å, b = 8.756 Å, c = 11.864 Å, α = 86.9 °, β = 89.0 °, γ = 89.3 °
   Ni: 5 to 6 O at 1.78–2.30 Å
   P: 4 O at 1.48–1.62 Å
   O: 1 P at 1.48–1.62 Å, 0 to 2 Ni at 1.78–2.30 Å
B) C2/c, 308.1 Å³ per formula unit, relative energy 0 meV/atom; a = 19.419 Å, b = 6.065 Å, c = 10.465 Å, β = 90.5 °
   Ni: 6 O at 1.86–2.03 Å
   P: 4 O at 1.50–1.59 Å
   O: 1 P at 1.50–1.59 Å, 0 to 2 Ni at 1.86–2.03 Å
C) P2_1, 258.1 Å³ per formula unit, relative energy 37 meV/atom; a = 7.302 Å, b = 7.310 Å, c = 9.673 Å, β = 91.2 °
   Ni: 5 to 6 O at 1.78–2.13 Å
   P: 4 O at 1.50–1.61 Å
   O: 1 P at 1.50–1.61 Å, 0 to 2 Ni at 1.78–2.13 Å

## Polymorphs of Li2NiP2O7 (±8 kJ/mol)

A) P2_1/c, 127.8 Å³ per formula unit, energy above the lowest 31.0 kJ/mol; a = 4.966 Å, b = 13.160 Å, c = 9.083 Å, β = 120.5 °
   Li: 4 to 5 O at 1.88–2.48 Å
   Ni: 5 O at 2.01–2.08 Å
   P: 4 O at 1.49–1.64 Å
   O: 1 to 2 P at 1.49–1.64 Å, 0 to 1 Ni at 2.01–2.08 Å, 0 to 2 Li at 1.88–2.48 Å

B) P-1, 124.7 Å³ per formula unit, energy above the lowest 65.2 kJ/mol; a = 4.948 Å, b = 6.756 Å, c = 8.641 Å, α = 112.4 °, β = 92.3 °, γ = 108.2 °
   Li: 4 to 5 O at 1.95–2.27 Å
   Ni: 5 O at 2.00–2.06 Å
   P: 4 O at 1.49–1.61 Å
   O: 1 to 2 P at 1.49–1.61 Å, 0 to 1 Ni at 2.00–2.06 Å, 0 to 3 Li at 1.95–2.27 Å

C) P2_1/c, 121.9 Å³ per formula unit, energy above the lowest 0.0 kJ/mol; a = 10.827 Å, b = 9.579 Å, c = 9.614 Å, β = 102.0 °
   Li: 4 to 5 O at 1.84–2.31 Å
   Ni: 5 to 6 O at 2.00–2.14 Å
   P: 4 O at 1.49–1.60 Å
   O: 1 to 2 P at 1.49–1.60 Å, 0 to 2 Li at 1.84–2.31 Å, 0 to 2 Ni at 2.00–2.14 Å

## Polymorphs of NiP2O7 (±7 meV/atom)

a) P-1, 118.0 Å³ per formula unit, energy above the lowest 80 meV/atom; a = 5.999 Å, b = 6.547 Å, c = 6.560 Å, α = 89.4 °, β = 67.1 °, γ = 84.5 °
   Ni: 6 O at 1.83–2.13 Å
   P: 4 O at 1.48–1.58 Å
   O: 1 to 2 P at 1.48–1.58 Å, 0 to 2 Ni at 1.83–2.13 Å

b) P-1, 115.5 Å³ per formula unit, energy above the lowest 0 meV/atom; a = 4.756 Å, b = 6.424 Å, c = 8.061 Å, α = 71.3 °, β = 82.1 °, γ = 85.9 °
   Ni: 5 O at 1.84–1.96 Å
   P: 4 O at 1.49–1.64 Å
   O: 1 to 2 P at 1.49–1.64 Å, 0 to 1 Ni at 1.84–1.96 Å, 0 to 1 O at 1.46 Å

c) P2_1, 111.4 Å³ per formula unit, energy above the lowest 14 meV/atom; a = 4.597 Å, b = 7.530 Å, c = 6.698 Å, β = 106.0 °
   Ni: 6 O at 1.84–1.87 Å
   P: 4 O at 1.50–1.59 Å
   O: 1 to 2 P at 1.50–1.59 Å, 0 to 1 Ni at 1.84–1.87 Å

## Polymorphs of NiP4O12

a) C2/c, 198.0 Å³ per formula unit, relative energy 7 meV/atom
   Ni: 6 O at 1.82–1.88 Å
   P: 4 O at 1.44–1.61 Å
   O: 1 to 2 P at 1.44–1.61 Å, 0 to 1 Ni at 1.82–1.88 Å
b) C2/c, 202.6 Å³ per formula unit, relative energy 35 meV/atom
   Ni: 6 O at 1.86–2.04 Å
   P: 4 O at 1.46–1.60 Å
   O: 1 to 2 P at 1.46–1.60 Å, 0 to 1 Ni at 1.86–2.04 Å
c) Pnma, 203.1 Å³ per formula unit, relative energy 45 meV/atom
   Ni: 6 O at 1.87–2.07 Å
   P: 4 O at 1.47–1.61 Å
   O: 1 to 2 P at 1.47–1.61 Å, 0 to 1 Ni at 1.87–2.07 Å
d) Pbcn, 211.9 Å³ per formula unit, relative energy 0 meV/atom
   Ni: 6 O at 1.84–1.87 Å
   P: 4 O at 1.45–1.62 Å
   O: 1 to 2 P at 1.45–1.62 Å, 0 to 1 Ni at 1.84–1.87 Å

## Polymorphs of Ni5P4O16 (±4 kcal/mol)

a) P-1, 277.4 Å³ per formula unit, energy above the lowest 0.0 kcal/mol
   Ni: 5 to 6 O at 1.88–2.23 Å
   P: 4 O at 1.48–1.59 Å
   O: 1 P at 1.48–1.59 Å, 1 to 2 Ni at 1.88–2.23 Å

b) P-1, 322.5 Å³ per formula unit, energy above the lowest 173.4 kcal/mol
   Ni: 4 to 6 O at 1.93–2.25 Å
   P: 3 to 4 O at 1.47–1.61 Å, 0 to 1 P at 2.17 Å
   O: 0 to 1 P at 1.47–1.61 Å, 0 to 2 Ni at 1.93–2.25 Å, 0 to 1 O at 1.48 Å